## KLaMnWO6 polymorphs (computed, ±1.5 kcal/mol)

a) F-43m, 127.2 Å³ per formula unit, energy above the lowest 24.6 kcal/mol; a = 7.982 Å
   K: 12 O at 2.82 Å
   La: 12 O at 2.82 Å
   Mn: 6 O at 2.09 Å
   W: 6 O at 1.90 Å
   O: 1 W at 1.90 Å, 1 Mn at 2.09 Å, 2 La at 2.82 Å, 2 K at 2.82 Å
b) P2_1, 128.7 Å³ per formula unit, energy above the lowest 0.0 kcal/mol; a = 5.644 Å, b = 5.622 Å, c = 8.111 Å, β = 90.5 °
   K: 12 O at 2.63–3.32 Å
   La: 12 O at 2.43–3.23 Å
   Mn: 6 O at 2.12–2.18 Å
   W: 6 O at 1.83–2.06 Å
   O: 1 W at 1.83–2.06 Å, 1 Mn at 2.12–2.18 Å, 0 to 4 La at 2.43–3.23 Å, 0 to 4 K at 2.63–3.32 Å

* * *

## KSrLaWO6 polymorphs (±6 kJ/mol)

1) F-43m, 154.1 Å³ per formula unit, energy above the lowest 55.0 kJ/mol
   K: 12 O at 3.02 Å
   Sr: 12 O at 3.02 Å
   La: 6 O at 2.34 Å
   W: 6 O at 1.91 Å
   O: 1 W at 1.91 Å, 1 La at 2.34 Å, 2 K at 3.02 Å, 2 Sr at 3.02 Å

2) P4_2, 149.5 Å³ per formula unit, energy above the lowest 0.0 kJ/mol
   K: 12 O at 2.68–3.45 Å
   Sr: 8 O at 2.46–2.87 Å
   La: 6 O at 2.30–2.49 Å
   W: 6 O at 1.88–1.98 Å
   O: 1 W at 1.88–1.98 Å, 1 La at 2.30–2.49 Å, 1 to 2 Sr at 2.46–2.87 Å, 2 K at 2.68–3.45 Å

* * *

## Crystal structures (±0.05 eV/atom)

### ZnLa2WO6
Space group P-1 (No. 2), 10 atoms in the conventional cell
Cell: a = 5.507 Å, b = 5.582 Å, c = 5.616 Å, α = 61.94 °, β = 62.05 °, γ = 61.08 °
La ×2; neighbours 12 O at 2.39–3.37 Å
Zn ×1; neighbours 6 O at 2.05–2.14 Å
W ×1; neighbours 6 O at 2.01–2.06 Å
O ×2; neighbours 1 Zn at 2.05 Å, 1 W at 2.06 Å, 4 La at 2.43–3.23 Å
O ×2; neighbours 1 W at 2.01 Å, 1 Zn at 2.14 Å, 4 La at 2.39–3.37 Å
O ×2; neighbours 1 W at 2.01 Å, 1 Zn at 2.06 Å, 4 La at 2.44–3.31 Å
Volume 126.7 Å³ per formula unit, formation energy -2.797 eV/atom

### Cu4H24C13N7Cl
Space group Cc (No. 9), 196 atoms in the conventional cell
Cell: a = 11.885 Å, b = 17.453 Å, c = 9.878 Å, β = 94.26 °
Cu ×4; neighbours 2 C at 1.95–2.04 Å, 2 N at 1.99–2.01 Å, 1 Cu at 2.43 Å
Cu ×4; neighbours 1 C at 1.88 Å, 1 N at 1.94 Å, 1 Cl at 2.34 Å
Cu ×4; neighbours 1 C at 1.88 Å, 1 N at 1.93 Å, 1 Cl at 2.33 Å
Cu ×4; neighbours 2 C at 1.92–2.11 Å, 1 N at 1.97 Å, 1 Cu at 2.43 Å
H ×4; neighbours 1 C at 1.09 Å
H ×4; neighbours 1 C at 1.09 Å
H ×4; neighbours 1 C at 1.09 Å
H ×4; neighbours 1 C at 1.08 Å
H ×4; neighbours 1 C at 1.09 Å
H ×4; neighbours 1 C at 1.09 Å
H ×4; neighbours 1 C at 1.09 Å
H ×4; neighbours 1 C at 1.09 Å
H ×4; neighbours 1 C at 1.09 Å
H ×4; neighbours 1 C at 1.09 Å
H ×4; neighbours 1 C at 1.09 Å
H ×4; neighbours 1 C at 1.09 Å
H ×4; neighbours 1 C at 1.09 Å
H ×4; neighbours 1 C at 1.09 Å
H ×4; neighbours 1 C at 1.09 Å
H ×4; neighbours 1 C at 1.09 Å
H ×4; neighbours 1 C at 1.09 Å
H ×4; neighbours 1 C at 1.09 Å
H ×4; neighbours 1 C at 1.09 Å
H ×4; neighbours 1 C at 1.09 Å
H ×4; neighbours 1 C at 1.08 Å
H ×4; neighbours 1 C at 1.09 Å
H ×4; neighbours 1 C at 1.09 Å
H ×4; neighbours 1 C at 1.09 Å
C ×4; neighbours 1 N at 1.17 Å, 1 Cu at 1.88 Å
C ×4; neighbours 3 H at 1.09 Å, 1 N at 1.49 Å
C ×4; neighbours 3 H at 1.08 Å, 1 N at 1.48 Å
C ×4; neighbours 3 H at 1.09 Å, 1 N at 1.49 Å
C ×4; neighbours 3 H at 1.09 Å, 1 N at 1.49 Å
C ×4; neighbours 1 N at 1.17 Å, 1 Cu at 1.95 Å
C ×4; neighbours 1 N at 1.17 Å, 2 Cu at 2.04–2.11 Å
C ×4; neighbours 3 H at 1.09 Å, 1 N at 1.49 Å
C ×4; neighbours 3 H at 1.09 Å, 1 N at 1.49 Å
C ×4; neighbours 3 H at 1.08 Å, 1 N at 1.49 Å
C ×4; neighbours 3 H at 1.09 Å, 1 N at 1.49 Å
C ×4; neighbours 1 N at 1.17 Å, 1 Cu at 1.88 Å
C ×4; neighbours 1 N at 1.17 Å, 1 Cu at 1.92 Å
N ×4; neighbours 1 C at 1.17 Å, 1 Cu at 1.99 Å
N ×4; neighbours 1 C at 1.17 Å, 1 Cu at 2.01 Å
N ×4; neighbours 4 C at 1.48 Å
N ×4; neighbours 1 C at 1.17 Å, 1 Cu at 1.93 Å
N ×4; neighbours 1 C at 1.17 Å, 1 Cu at 1.94 Å
N ×4; neighbours 4 C at 1.49 Å
N ×4; neighbours 1 C at 1.17 Å, 1 Cu at 1.97 Å
Cl ×4; neighbours 2 Cu at 2.33 Å
Volume 510.8 Å³ per formula unit, formation energy -0.062 eV/atom

### Ca5Rh
Space group Pnma (No. 62), 24 atoms in the conventional cell
Cell: a = 7.605 Å, b = 15.966 Å, c = 6.748 Å
Ca ×8; neighbours 1 Rh at 3.25 Å, 12 Ca at 3.63–4.06 Å
Ca ×4; neighbours 2 Rh at 2.85–2.88 Å, 12 Ca at 3.65–4.03 Å
Ca ×8; neighbours 2 Rh at 2.96–3.00 Å, 11 Ca at 3.37–4.03 Å
Rh ×4; neighbours 8 Ca at 2.85–3.25 Å
Volume 204.8 Å³ per formula unit, formation energy -0.142 eV/atom

* * *

## KCaLaWO6 polymorphs (±6 kJ/mol)

1) F-43m, 152.8 Å³ per formula unit, energy above the lowest 136.2 kJ/mol; a = 8.486 Å
   K: 12 O at 3.01 Å
   Ca: 12 O at 3.01 Å
   La: 6 O at 2.33 Å
   W: 6 O at 1.91 Å
   O: 1 W at 1.91 Å, 1 La at 2.33 Å, 2 K at 3.01 Å, 2 Ca at 3.01 Å

2) P1, 143.6 Å³ per formula unit, energy above the lowest 0.0 kJ/mol; a = 8.310 Å, b = 8.313 Å, c = 8.318 Å, α = 89.8 °, β = 89.5 °, γ = 90.0 °
   K: 10 to 11 O at 2.56–3.55 Å
   Ca: 6 to 8 O at 2.27–2.97 Å
   La: 6 O at 2.27–2.56 Å
   W: 6 O at 1.85–2.07 Å
   O: 1 W at 1.85–2.07 Å, 0 to 2 Ca at 2.27–2.97 Å, 1 La at 2.27–2.56 Å, 1 to 2 K at 2.56–3.55 Å

3) F-43m, 137.8 Å³ per formula unit, energy above the lowest 50.7 kJ/mol; a = 8.200 Å
   K: 12 O at 2.90 Å
   Ca: 6 O at 2.20 Å
   La: 12 O at 2.90 Å
   W: 6 O at 1.90 Å
   O: 1 W at 1.90 Å, 1 Ca at 2.20 Å, 2 K at 2.90 Å, 2 La at 2.90 Å

* * *

## CaNi3La4WO12 polymorphs (±7 meV/atom)

a) P1, 309.2 Å³ per formula unit, energy above the lowest 0 meV/atom
   Ca: 6 O at 2.21–2.51 Å
   La: 6 to 8 O at 2.23–3.40 Å
   Ni: 3 to 5 O at 1.91–2.18 Å
   W: 6 O at 1.87–2.01 Å
   O: 0 to 2 Ni at 1.91–2.18 Å, 2 to 3 La at 2.23–3.40 Å, 0 to 1 Ca at 2.21–2.51 Å, 0 to 1 W at 1.87–2.01 Å

b) P1, 297.0 Å³ per formula unit, energy above the lowest 66 meV/atom
   Ca: 5 O at 2.17–2.52 Å
   La: 7 O at 2.26–3.17 Å
   Ni: 3 to 4 O at 1.87–2.11 Å
   W: 6 O at 1.84–2.11 Å
   O: 0 to 2 Ni at 1.87–2.11 Å, 2 to 3 La at 2.26–3.17 Å, 0 to 1 W at 1.84–2.11 Å, 0 to 1 Ca at 2.17–2.52 Å

c) P1, 296.6 Å³ per formula unit, energy above the lowest 7 meV/atom
   Ca: 6 O at 2.27–2.58 Å
   La: 6 to 8 O at 2.30–3.23 Å
   Ni: 3 to 6 O at 1.93–2.29 Å
   W: 6 O at 1.83–2.06 Å
   O: 0 to 2 Ni at 1.93–2.29 Å, 1 to 3 La at 2.30–3.23 Å, 0 to 1 Ca at 2.27–2.58 Å, 0 to 1 W at 1.83–2.06 Å

* * *

## La2WO6 polymorphs

a) Pbca, 128.3 Å³ per formula unit, relative energy 12 meV/atom; a = 5.690 Å, b = 16.017 Å, c = 11.258 Å
   La: 8 to 10 O at 2.33–3.39 Å
   W: 6 O at 1.79–2.22 Å
   O: 0 to 2 W at 1.79–2.22 Å, 2 to 5 La at 2.33–3.39 Å
b) R-3, 125.3 Å³ per formula unit, relative energy 140 meV/atom; a = 5.821 Å, c = 12.813 Å
   La: 9 O at 2.36–2.83 Å
   W: 6 O at 1.91 Å
   O: 1 W at 1.91 Å, 3 La at 2.36–2.83 Å
c) Pmn2_1, 133.9 Å³ per formula unit, relative energy 6 meV/atom; a = 16.499 Å, b = 8.850 Å, c = 5.502 Å
   La: 7 to 10 O at 2.34–3.25 Å
   W: 6 O at 1.76–2.15 Å
   O: 1 W at 1.76–2.15 Å, 1 to 5 La at 2.34–3.25 Å
d) C2/c, 130.3 Å³ per formula unit, relative energy 0 meV/atom; a = 16.838 Å, b = 11.556 Å, c = 5.617 Å, β = 107.6 °
   La: 8 O at 2.31–2.82 Å
   W: 5 O at 1.80–2.10 Å
   O: 2 to 4 La at 2.31–2.82 Å, 0 to 1 W at 1.80–2.10 Å